Relaxed crystal structures (calculated, ±1.2 kcal/mol per atom)

Sr5Ti2N6
Space group C2/c (No. 15), 52 atoms in the conventional cell
Cell: a = 10.550 Å, b = 6.773 Å, c = 13.581 Å, β = 101.84 °
Sr ×8 at 0.5428 0.2373 0.0012; neighbours 6 N at 2.57–3.19 Å
Sr ×8 at 0.1564 0.8802 0.7220; neighbours 5 N at 2.52–2.69 Å
Sr ×4 at 0.5000 0.8561 0.7500; neighbours 6 N at 2.59–2.94 Å
Ti ×8 at 0.7763 0.1103 0.5718; neighbours 4 N at 1.89–1.97 Å, 1 Ti at 2.69 Å
N ×8 at 0.9453 0.0163 0.6249; neighbours 1 Ti at 1.89 Å, 5 Sr at 2.52–2.85 Å
N ×8 at 0.6478 0.0251 0.6448; neighbours 1 Ti at 1.93 Å, 5 Sr at 2.59–2.90 Å
N ×8 at 0.2877 0.9002 0.5735; neighbours 2 Ti at 1.95–1.97 Å, 4 Sr at 2.67–3.19 Å
Volume 237.5 Å³ per formula unit, formation energy -341 kcal/mol

Sr3Ti3N5
Space group P-1 (No. 2), 22 atoms in the conventional cell
Cell: a = 5.973 Å, b = 7.879 Å, c = 8.243 Å, α = 108.93 °, β = 102.72 °, γ = 102.86 °
Sr ×2 at 0.7476 0.4306 0.5801; neighbours 6 N at 2.52–3.20 Å
Sr ×2 at 0.6536 0.8435 0.8819; neighbours 7 N at 2.60–3.35 Å
Sr ×2 at 0.6973 0.6675 0.2278; neighbours 6 N at 2.52–3.15 Å
Ti ×2 at 0.9035 0.3148 0.9839; neighbours 4 N at 1.93–2.02 Å, 1 Ti at 2.79 Å
Ti ×2 at 0.7206 0.9945 0.5918; neighbours 4 N at 1.96–2.08 Å, 2 Ti at 2.67–2.77 Å
Ti ×2 at 0.0970 0.8794 0.6890; neighbours 4 N at 1.99–2.10 Å, 1 Ti at 2.67 Å
N ×2 at 0.9932 0.0977 0.8324; neighbours 3 Ti at 2.02–2.05 Å, 3 Sr at 2.56–2.72 Å
N ×2 at 0.7265 0.7376 0.5542; neighbours 2 Ti at 1.96–2.10 Å, 4 Sr at 2.52–2.72 Å
N ×2 at 0.7763 0.5025 0.9123; neighbours 2 Ti at 1.93–1.99 Å, 4 Sr at 2.57–3.01 Å
N ×2 at 0.4165 0.9973 0.6591; neighbours 3 Ti at 2.02–2.08 Å, 3 Sr at 2.79–3.10 Å
N ×2 at 0.1887 0.7134 0.8117; neighbours 2 Ti at 1.95–1.99 Å, 5 Sr at 2.60–3.35 Å
Volume 169.7 Å³ per formula unit, formation energy -300 kcal/mol

SrVN2
Space group P2_1/c (No. 14), 16 atoms in the conventional cell
Cell: a = 6.224 Å, b = 7.320 Å, c = 5.683 Å, β = 113.43 °
Sr ×4 at 0.3459 0.9269 0.6853; neighbours 8 N at 2.54–3.22 Å
V ×4 at 0.1203 0.3559 0.5721; neighbours 4 N at 1.82–1.93 Å, 1 V at 2.53 Å
N ×4 at 0.2128 0.9013 0.0770; neighbours 2 V at 1.87–1.93 Å, 4 Sr at 2.54–3.22 Å
N ×4 at 0.2651 0.2716 0.9010; neighbours 2 V at 1.82 Å, 4 Sr at 2.66–3.00 Å
Volume 59.4 Å³ per formula unit, formation energy -97 kcal/mol

SrV2N4
Space group Pa-3 (No. 205), 84 atoms in the conventional cell
Cell: a = 10.387 Å
Sr ×4 at 0.5000 0.5000 0.0000; neighbours 12 N at 2.94–3.13 Å
Sr ×8 at 0.1215 0.8785 0.3785; neighbours 9 N at 2.59–3.17 Å
V ×24 at 0.3865 0.7054 0.3547; neighbours 5 N at 1.78–2.70 Å
N ×24 at 0.3572 0.8622 0.2730; neighbours 3 V at 1.78–2.70 Å, 3 Sr at 2.69–3.17 Å
N ×24 at 0.4205 0.7292 0.5217; neighbours 2 V at 1.79–1.84 Å, 2 Sr at 2.59–2.94 Å
Volume 93.4 Å³ per formula unit, formation energy -132 kcal/mol

---

### Sr3V2N4
Space group C2/c (No. 15), 36 atoms in the conventional cell
Cell: a = 11.377 Å, b = 8.588 Å, c = 5.659 Å, β = 92.78 °
Sr ×8 at 0.6180 0.3675 0.0449
Sr ×4 at 0.5000 0.1043 0.7500
V ×8 at 0.2948 0.8781 0.5818
N ×8 at 0.6294 0.3204 0.5275
N ×8 at 0.3295 0.9379 0.9013
Volume 138.1 Å³ per formula unit, formation energy -169 kcal/mol

### Sr2VN3
Space group C2/c (No. 15), 48 atoms in the conventional cell
Cell: a = 5.688 Å, b = 10.914 Å, c = 12.252 Å, β = 91.44 °
Sr ×8 at 0.2404 0.8013 0.8514
Sr ×8 at 0.2423 0.8895 0.4233
V ×8 at 0.2596 0.9997 0.6641
N ×8 at 0.2317 0.9101 0.0452
N ×4 at 0.0000 0.9829 0.2500
N ×4 at 0.5000 0.9321 0.2500
N ×8 at 0.7057 0.8410 0.8669
Volume 95.1 Å³ per formula unit, formation energy -161 kcal/mol